# Polymorphs of TlCl (calculated, machine-learned potential, ±1.3 kJ/mol)

1) Fm-3m, 64.1 Å³ per formula unit, relative energy 3.4 kJ/mol; a = 6.353 Å
   Tl (0.000, 0.500, 0.500): 6 Cl at 3.18 Å
   Cl (0.500, 0.000, 0.000): 6 Tl at 3.18 Å
2) Pm-3m, 53.8 Å³ per formula unit, relative energy 0.0 kJ/mol; a = 3.775 Å
   Tl (0.500, 0.500, 0.500): 8 Cl at 3.27 Å
   Cl (0.000, 0.000, 0.000): 8 Tl at 3.27 Å
3) Cmcm, 58.3 Å³ per formula unit, relative energy 1.0 kJ/mol; a = 4.147 Å, b = 11.832 Å, c = 4.752 Å
   Tl (0.500, 0.887, 0.750): 5 Cl at 2.94–3.17 Å
   Cl (0.000, 0.861, 0.250): 5 Tl at 2.94–3.17 Å

---

# Crystal structures (±1.2 kcal/mol per atom)

TlNCl4
Space group Amm2 (No. 38), 12 atoms in the conventional cell
Cell: a = 5.302 Å, b = 11.138 Å, c = 6.650 Å
Tl ×2 at 0.5000 0.5000 0.6038; neighbours 4 Cl at 2.33–2.57 Å, 2 N at 3.05 Å
N ×2 at 0.0000 0.5000 0.8303; neighbours 2 Tl at 3.05 Å
Cl ×4 at 0.5000 0.3077 0.7418; neighbours 1 Tl at 2.33 Å
Cl ×4 at 0.2423 0.5000 0.2759; neighbours 1 Tl at 2.57 Å
Volume 196.3 Å³ per formula unit, formation energy 67 kcal/mol

---

CeSO6
Space group P2_12_12_1 (No. 19), 32 atoms in the conventional cell
Cell: a = 4.255 Å, b = 9.011 Å, c = 11.313 Å
Ce ×4 at 0.9078 0.6245 0.9239; neighbours 8 O at 2.20–2.79 Å
S ×4 at 0.0915 0.5619 0.2284; neighbours 4 O at 1.47 Å
O ×4 at 0.2594 0.7047 0.2211; neighbours 1 S at 1.47 Å, 1 Ce at 2.34 Å
O ×4 at 0.9141 0.5330 0.1192; neighbours 1 S at 1.47 Å, 1 Ce at 2.36 Å
O ×4 at 0.6264 0.4293 0.8296; neighbours 1 S at 1.48 Å, 1 Ce at 2.38 Å
O ×4 at 0.1855 0.5597 0.7480; neighbours 1 S at 1.47 Å, 1 Ce at 2.39 Å
O ×4 at 0.1612 0.3435 0.9654; neighbours 1 Ce at 2.79 Å
O ×4 at 0.4021 0.6677 0.9746; neighbours 3 Ce at 2.20–2.26 Å
Volume 108.4 Å³ per formula unit, formation energy -346 kcal/mol

---

ReN2
Space group Pm (No. 6), 6 atoms in the conventional cell
Cell: a = 3.987 Å, b = 2.831 Å, c = 5.038 Å, β = 92.91 °
Re ×1 at 0.4466 0.5000 0.7739; neighbours 6 N at 1.95–2.26 Å, 2 Re at 2.83 Å
Re ×1 at 0.0097 0.0000 0.2193; neighbours 7 N at 1.91–2.14 Å, 2 Re at 2.83 Å
N ×1 at 0.2193 0.0000 0.5686; neighbours 3 Re at 1.91–1.95 Å
N ×1 at 0.9252 0.5000 0.9160; neighbours 4 Re at 2.00–2.23 Å
N ×1 at 0.3986 0.5000 0.1842; neighbours 1 N at 1.38 Å, 3 Re at 2.09–2.11 Å
N ×1 at 0.6656 0.5000 0.3691; neighbours 1 N at 1.38 Å, 3 Re at 2.14–2.26 Å
Volume 28.4 Å³ per formula unit, formation energy 39 kcal/mol

---

MgMo2W2Te2Se4S2
Space group P1 (No. 1), 13 atoms in the conventional cell
Cell: a = 3.305 Å, b = 3.305 Å, c = 37.908 Å, α = 88.41 °, β = 87.58 °, γ = 60.00 °
Mg ×1 at 0.0254 0.4970 0.4452; neighbours 1 S at 2.65 Å, 1 Se at 2.90 Å
Te ×1 at 0.8053 0.4500 0.9495; neighbours 3 Mo at 2.68 Å, 6 Te at 3.31 Å
Te ×1 at 0.8483 0.4602 0.8501; neighbours 3 Mo at 2.68 Å, 6 Te at 3.31 Å
Mo ×1 at 0.4934 0.1218 0.8998; neighbours 6 Te at 2.68 Å, 6 Mo at 3.31 Å
Mo ×1 at 0.6387 0.1541 0.5550; neighbours 6 S at 2.43 Å
W ×1 at 0.9003 0.4751 0.7192; neighbours 6 Se at 2.53 Å
W ×1 at 0.4193 0.8434 0.3245; neighbours 6 Se at 2.53 Å
Se ×1 at 0.5858 0.1462 0.6753; neighbours 3 W at 2.53 Å
Se ×1 at 0.1050 0.5146 0.2807; neighbours 3 W at 2.53 Å
Se ×1 at 0.5480 0.1372 0.7631; neighbours 3 W at 2.53 Å
Se ×1 at 0.0670 0.5055 0.3685; neighbours 3 W at 2.53 Å, 1 Mg at 2.90 Å
S ×1 at 0.9548 0.4834 0.5948; neighbours 3 Mo at 2.43 Å
S ×1 at 0.9893 0.4915 0.5152; neighbours 3 Mo at 2.43 Å, 1 Mg at 2.65 Å
Volume 358.3 Å³ per formula unit, formation energy -157 kcal/mol

---

# Lowest-energy products of mixtures of solids, 0 K

TlCl3 + Co = TlCoCl3   -215 ± 10 kJ/mol
WS2 + 2 Mg = W + 2 MgS   -414 ± 16 kJ/mol
SbCl5 + HoCl3: no products of lower energy found
Ho2Se3 + CaSe: no products of lower energy found
NbBr5 + AsBr3: no products of lower energy found
Mn3N2 + 6 Li = 3 Mn + 2 Li3N   -166 ± 90 kJ/mol
IrBr3 + CeBr3: no products of lower energy found
BaI2 + BiI3: no products of lower energy found